# Crystal structure (calculated, from a machine-learned potential, ±0.03 eV per atom)

### RbMg6MnO8
Space group Pmm2 (No. 25), 16 atoms in the conventional cell
Cell: a = 3.906 Å, b = 8.230 Å, c = 5.813 Å
Rb ×1 at 0.5000 0.0000 0.1572; neighbours 10 O at 2.37–3.37 Å
Mg ×1 at 0.0000 0.5000 0.4031; neighbours 5 O at 2.10–2.13 Å
Mg ×1 at 0.0000 0.0000 0.5993; neighbours 5 O at 1.90–2.30 Å
Mg ×2 at 0.0000 0.2385 0.0326; neighbours 5 O at 2.06–2.19 Å
Mg ×2 at 0.5000 0.2439 0.5626; neighbours 5 O at 2.01–2.15 Å
Mn ×1 at 0.5000 0.5000 0.9100; neighbours 5 O at 1.83–2.10 Å
O ×2 at 0.5000 0.2778 0.9138; neighbours 1 Mn at 1.83 Å, 3 Mg at 2.06–2.10 Å, 1 Rb at 2.69 Å
O ×2 at 0.0000 0.2452 0.4095; neighbours 5 Mg at 2.10–2.30 Å, 2 Rb at 3.17 Å
O ×1 at 0.0000 0.5000 0.0408; neighbours 2 Mn at 2.10 Å, 3 Mg at 2.11–2.15 Å
O ×1 at 0.0000 0.0000 0.9262; neighbours 3 Mg at 1.90–2.06 Å, 2 Rb at 2.37 Å
O ×1 at 0.5000 0.5000 0.5492; neighbours 1 Mn at 2.10 Å, 4 Mg at 2.11–2.13 Å
O ×1 at 0.5000 0.0000 0.5777; neighbours 4 Mg at 1.96–2.01 Å, 2 Rb at 2.44–3.37 Å
Volume 186.9 Å³ per formula unit, formation energy -39.91 eV per formula unit